Relaxed crystal structures (calculated, ±0.03 eV per atom)

ZnCu2Cr2O8
Space group P2_1/c (No. 14), 52 atoms in the conventional cell
Cell: a = 6.451 Å, b = 8.122 Å, c = 11.623 Å, β = 90.74 °
Zn ×4 at 0.1124 0.1595 0.5515
Cr ×4 at 0.1086 0.4633 0.3506
Cr ×4 at 0.6124 0.0803 0.6319
Cu ×4 at 0.7592 0.1850 0.3704
Cu ×4 at 0.3791 0.0483 0.1143
O ×4 at 0.0430 0.2284 0.8930
O ×4 at 0.6710 0.0126 0.0824
O ×4 at 0.1876 0.5762 0.9693
O ×4 at 0.0770 0.1018 0.1150
O ×4 at 0.5227 0.8926 0.6389
O ×4 at 0.3133 0.8690 0.2341
O ×4 at 0.8629 0.5320 0.7913
O ×4 at 0.4200 0.2935 0.0857
Volume 152.2 Å³ per formula unit, formation energy -18.75 eV per formula unit

---

ZnCu3Cr4O12
Space group P1 (No. 1), 20 atoms in the conventional cell
Cell: a = 6.213 Å, b = 6.214 Å, c = 6.243 Å, α = 109.11 °, β = 110.21 °, γ = 108.89 °
Zn ×1 at 0.9677 0.9415 0.9130
Cr ×1 at 0.0025 0.5013 0.0077
Cr ×1 at 0.5062 0.0054 0.0076
Cr ×1 at 0.4890 0.4902 0.4925
Cr ×1 at 0.0027 0.0037 0.4932
Cu ×1 at 0.5050 0.0025 0.5074
Cu ×1 at 0.5013 0.5018 0.0026
Cu ×1 at 0.0005 0.5046 0.5049
O ×1 at 0.3001 0.1255 0.8250
O ×1 at 0.6968 0.8772 0.1837
O ×1 at 0.7002 0.5261 0.8252
O ×1 at 0.4866 0.1780 0.3136
O ×1 at 0.1804 0.3157 0.4960
O ×1 at 0.8215 0.3153 0.1367
O ×1 at 0.8747 0.1743 0.7036
O ×1 at 0.8197 0.6929 0.5124
O ×1 at 0.3070 0.4871 0.1836
O ×1 at 0.5287 0.8285 0.7031
O ×1 at 0.1740 0.7011 0.8749
O ×1 at 0.1355 0.8272 0.3132
Volume 186.0 Å³ per formula unit, formation energy -31.27 eV per formula unit

---

ZnCuCr2O7
Space group P2/c (No. 13), 66 atoms in the conventional cell
Cell: a = 9.310 Å, b = 8.358 Å, c = 10.220 Å, β = 96.42 °
Zn ×4 at 0.1534 0.5676 0.0764
Zn ×2 at 0.5000 0.0784 0.2500
Cr ×4 at 0.1703 0.7775 0.7939
Cr ×4 at 0.1674 0.2587 0.8737
Cr ×4 at 0.5167 0.7288 0.4576
Cu ×4 at 0.8039 0.0619 0.9054
Cu ×2 at 0.5000 0.5516 0.7500
O ×4 at 0.1901 0.2336 0.4612
O ×4 at 0.8559 0.2360 0.7926
O ×2 at 0.0000 0.1349 0.2500
O ×4 at 0.4569 0.0942 0.6055
O ×4 at 0.9259 0.5857 0.0690
O ×4 at 0.2755 0.0794 0.2311
O ×4 at 0.3420 0.6637 0.4041
O ×4 at 0.4747 0.2758 0.3748
O ×4 at 0.6084 0.5832 0.3834
O ×4 at 0.8541 0.0959 0.5400
O ×4 at 0.8169 0.6090 0.7831
Volume 131.7 Å³ per formula unit, formation energy -16.96 eV per formula unit

Relaxed crystal structures (±0.03 eV/atom)

### CuCrP2S6
Space group P2_1/c (No. 14), 40 atoms in the conventional cell
Cell: a = 5.931 Å, b = 10.276 Å, c = 13.389 Å, β = 106.81 °
Cr ×4 at 0.2486 0.4152 0.7505; neighbours 6 S at 2.43–2.46 Å
Cu ×4 at 0.6815 0.2482 0.6419; neighbours 3 S at 2.22 Å
P ×4 at 0.8110 0.5785 0.8359; neighbours 3 S at 2.01–2.06 Å, 1 P at 2.16 Å
P ×4 at 0.2958 0.0862 0.8322; neighbours 3 S at 2.01–2.07 Å, 1 P at 2.16 Å
S ×4 at 0.9920 0.0724 0.8695; neighbours 1 P at 2.01 Å, 1 Cr at 2.43 Å
S ×4 at 0.4784 0.2529 0.8698; neighbours 1 P at 2.01 Å, 1 Cr at 2.43 Å
S ×4 at 0.5249 0.5688 0.3754; neighbours 1 P at 2.07 Å, 1 Cu at 2.22 Å, 1 Cr at 2.45 Å
S ×4 at 0.9844 0.5804 0.1266; neighbours 1 P at 2.01 Å, 1 Cr at 2.44 Å
S ×4 at 0.4938 0.0583 0.6216; neighbours 1 P at 2.06 Å, 1 Cu at 2.22 Å, 1 Cr at 2.43 Å
S ×4 at 0.9625 0.7424 0.3814; neighbours 1 P at 2.06 Å, 1 Cu at 2.22 Å, 1 Cr at 2.46 Å
Volume 195.3 Å³ per formula unit, formation energy -0.490 eV/atom

### CuCrP2Se6
Space group C2 (No. 5), 20 atoms in the conventional cell
Cell: a = 6.191 Å, b = 10.726 Å, c = 6.895 Å, β = 107.05 °
Cr ×2 at 0.0000 0.3324 0.5000; neighbours 6 Se at 2.55 Å
Cu ×2 at 0.5000 0.1713 0.5000; neighbours 6 Se at 2.63–2.70 Å
P ×4 at 0.4462 0.4996 0.3345; neighbours 1 P at 2.18 Å, 3 Se at 2.19 Å
Se ×4 at 0.2354 0.3320 0.2526; neighbours 1 P at 2.20 Å, 1 Cr at 2.55 Å, 1 Cu at 2.63 Å
Se ×4 at 0.7604 0.1750 0.2502; neighbours 1 P at 2.19 Å, 1 Cr at 2.55 Å, 1 Cu at 2.68 Å
Se ×4 at 0.7631 0.4916 0.2532; neighbours 1 P at 2.19 Å, 1 Cr at 2.55 Å, 1 Cu at 2.70 Å
Volume 218.9 Å³ per formula unit, formation energy -0.345 eV/atom

### CuCrS2
Space group R3m (No. 160), 12 atoms in the conventional cell
Cell: a = 3.329 Å, c = 19.424 Å
Cr ×3 at 0.3333 0.6667 0.5227; neighbours 6 S at 2.36–2.47 Å
Cu ×3 at 0.6667 0.3333 0.3393; neighbours 4 S at 2.19–2.36 Å
S ×3 at 0.6667 0.3333 0.6023; neighbours 3 Cu at 2.36 Å, 3 Cr at 2.47 Å
S ×3 at 0.6667 0.3333 0.4523; neighbours 1 Cu at 2.19 Å, 3 Cr at 2.36 Å
Volume 62.1 Å³ per formula unit, formation energy -0.531 eV/atom

### CuCr2S4
Space group P2_1/c (No. 14), 28 atoms in the conventional cell
Cell: a = 3.503 Å, b = 11.834 Å, c = 11.779 Å, β = 105.20 °
Cr ×4 at 0.6643 0.0963 0.9196; neighbours 6 S at 2.34–2.43 Å
Cr ×4 at 0.0196 0.1665 0.2932; neighbours 6 S at 2.35–2.47 Å
Cu ×4 at 0.4399 0.1223 0.5643; neighbours 4 S at 2.24–2.37 Å
S ×4 at 0.5934 0.0623 0.3892; neighbours 2 Cu at 2.26–2.37 Å, 2 Cr at 2.38–2.43 Å
S ×4 at 0.8676 0.0356 0.1235; neighbours 4 Cr at 2.38–2.47 Å
S ×4 at 0.4775 0.2043 0.7383; neighbours 1 Cu at 2.24 Å, 3 Cr at 2.39–2.43 Å
S ×4 at 0.2052 0.2209 0.9636; neighbours 1 Cu at 2.24 Å, 3 Cr at 2.34–2.35 Å
Volume 117.8 Å³ per formula unit, formation energy -0.693 eV/atom

### CuCr2S4
Space group Fd-3m (No. 227), 56 atoms in the conventional cell, origin choice 2
Cell: a = 9.787 Å
Cr ×16 at 0.0000 0.5000 0.0000; neighbours 6 S at 2.38 Å
Cu ×8 at 0.3750 0.8750 0.3750; neighbours 4 S at 2.25 Å
S ×32 at 0.2426 0.7426 0.2426; neighbours 1 Cu at 2.25 Å, 3 Cr at 2.38 Å
Volume 117.2 Å³ per formula unit, formation energy -0.776 eV/atom

### CuCrS4
Space group P2_1/c (No. 14), 12 atoms in the conventional cell
Cell: a = 5.786 Å, b = 5.767 Å, c = 5.743 Å, β = 90.58 °
Cr ×2 at 0.0000 0.0000 0.5000; neighbours 6 S at 2.40 Å
Cu ×2 at 0.5000 0.0000 0.0000; neighbours 6 S at 2.42–2.49 Å
S ×4 at 0.6089 0.4027 0.8967; neighbours 1 S at 2.07 Å, 1 Cr at 2.40 Å, 2 Cu at 2.42–2.48 Å
S ×4 at 0.9008 0.6093 0.3921; neighbours 1 S at 2.10 Å, 2 Cr at 2.40 Å, 1 Cu at 2.49 Å
Volume 95.8 Å³ per formula unit, formation energy -0.489 eV/atom